Lowest-energy products of mixtures of solids, 0 K (computed)

HCl + EuCl3: no products of lower energy found

SrCl2 + YCl3: no products of lower energy found

WO2 + H2O: no products of lower energy found

Lu2O3 + Np2O5: no products of lower energy found

SnBr4 + LiBr: no products of lower energy found

LiCl + Ac: no products of lower energy found

3 MnO + 3 Cs2O → 2 Cs + Cs4Mn3O6
Formation energies (eV): MnO -4.08; Cs2O -3.52; Cs 0.00; Cs4Mn3O6 -23.91.
ΔE = 2×(0.00) + 1×(-23.91) − 3×(-4.08) − 3×(-3.52) = -1.11 ± 0.3 eV

BCl3 + Bi: no products of lower energy found

* * *

NiSe + IrSe2: no products of lower energy found
SiTe2 + 2 Ca ⟶ Si + 2 CaTe   -738 ± 18 kJ/mol
Sc2Se3 + 6 Na ⟶ 2 Sc + 3 Na2Se   -151 ± 40 kJ/mol